# Crystal structure (calculated, ±3 kJ/mol per atom)

### CsRb2AlBr6
Space group Fm-3m (No. 225), 40 atoms in the conventional cell
Cell: a = 11.505 Å
Cs ×4 at 0.0000 0.0000 0.0000; neighbours 6 Br at 3.28 Å
Rb ×8 at 0.2500 0.7500 0.7500; neighbours 12 Br at 4.09 Å
Al ×4 at 0.0000 0.0000 0.5000; neighbours 6 Br at 2.48 Å
Br ×24 at 0.7153 0.0000 0.0000; neighbours 1 Al at 2.48 Å, 1 Cs at 3.28 Å, 4 Rb at 4.09 Å
Volume 380.7 Å³ per formula unit, formation energy -1619 kJ/mol
Same arrangement of atoms: Sr2PrNbO6, Ba2PrNbO6, Sr2SmVO6, Na2AgAlCl6

# Crystal structures (±1.2 kcal/mol per atom)

### Cs2TlAlBr6
Space group Fm-3m (No. 225), 40 atoms in the conventional cell
Cell: a = 11.167 Å
Cs ×8 at 0.7500 0.2500 0.2500; neighbours 12 Br at 3.96 Å
Al ×4 at 0.5000 0.5000 0.0000; neighbours 6 Br at 2.49 Å
Tl ×4 at 0.5000 0.0000 0.0000; neighbours 6 Br at 3.10 Å
Br ×24 at 0.2228 0.5000 0.5000; neighbours 1 Al at 2.49 Å, 1 Tl at 3.10 Å, 4 Cs at 3.96 Å
Volume 348.2 Å³ per formula unit, formation energy -357 kcal/mol
Same arrangement of atoms: Cs2KBiCl6, Cs2NaAlF6, LiBa2OsO6, Sr2LaTaO6

---

### Li4Al3Ge3BrO12
Space group P-43n (No. 218), 46 atoms in the conventional cell
Cell: a = 8.612 Å
Li ×8 at 0.8213 0.8213 0.1787; neighbours 3 O at 1.99 Å, 1 Br at 2.67 Å
Al ×6 at 0.0000 0.7500 0.5000; neighbours 4 O at 1.75 Å
Ge ×6 at 0.0000 0.5000 0.2500; neighbours 4 O at 1.74 Å
Br ×2 at 0.0000 0.0000 0.0000; neighbours 4 Li at 2.67 Å
O ×24 at 0.6375 0.3616 0.0971; neighbours 1 Ge at 1.74 Å, 1 Al at 1.75 Å, 1 Li at 1.99 Å
Volume 319.4 Å³ per formula unit, formation energy -1373 kcal/mol
Same arrangement of atoms: Li4Al3Ge3IO12, Li4Al3Si3ClO12, Be3Fe4Si3SO12, Be3Mn4Ge3SeO12

---

### Na4Al3Ge3BrO12
Space group P-43n (No. 218), 46 atoms in the conventional cell
Cell: a = 9.059 Å
Na ×8 at 0.1805 0.8195 0.8195; neighbours 3 O at 2.30 Å, 1 Br at 2.83 Å
Al ×6 at 0.0000 0.5000 0.7500; neighbours 4 O at 1.75 Å
Ge ×6 at 0.2500 0.5000 0.0000; neighbours 4 O at 1.74 Å
Br ×2 at 0.5000 0.5000 0.5000; neighbours 4 Na at 2.83 Å
O ×24 at 0.1438 0.1446 0.4296; neighbours 1 Ge at 1.74 Å, 1 Al at 1.75 Å, 1 Na at 2.30 Å
Volume 371.7 Å³ per formula unit, formation energy -1351 kcal/mol
Same arrangement of atoms: Na4Al3Si3ClO12, Li4Be3P3BrO12, Be3Cd4Si3TeO12, Na4Al3Si3BrO12

---

### AlH6BrO4
Space group C2/c (No. 15), 48 atoms in the conventional cell
Cell: a = 9.057 Å, b = 13.438 Å, c = 5.151 Å, β = 123.60 °
Al ×4 at 0.5000 0.5490 0.7500; neighbours 6 O at 1.84–1.96 Å
H ×8 at 0.2383 0.9263 0.8295; neighbours 1 O at 0.96 Å
H ×8 at 0.2414 0.6469 0.6990; neighbours 1 O at 0.97 Å
H ×8 at 0.4093 0.7124 0.8849; neighbours 1 O at 0.98 Å
Br ×4 at 0.5000 0.8399 0.2500
O ×8 at 0.1320 0.9611 0.6779; neighbours 1 H at 0.96 Å, 2 Al at 1.84–1.86 Å
O ×8 at 0.3544 0.6607 0.7256; neighbours 2 H at 0.97 Å, 1 Al at 1.96 Å
Volume 130.6 Å³ per formula unit, formation energy -430 kcal/mol

---

### AlH18Br3O18
Space group P-1 (No. 2), 80 atoms in the conventional cell
Cell: a = 9.029 Å, b = 11.195 Å, c = 11.234 Å, α = 98.09 °, β = 109.24 °, γ = 113.14 °
Al ×2 at 0.6596 0.2306 0.9255; neighbours 4 O at 1.73–1.79 Å
H ×2 at 0.7441 0.3711 0.5002; neighbours 1 O at 0.97 Å
H ×2 at 0.0215 0.6877 0.1510; neighbours 1 O at 1.00 Å
H ×2 at 0.6666 0.8606 0.6883; neighbours 1 O at 0.98 Å
H ×2 at 0.5692 0.5075 0.2561; neighbours 1 O at 0.98 Å
H ×2 at 0.0229 0.9530 0.2512
H ×2 at 0.2298 0.7781 0.8651; neighbours 1 O at 0.97 Å
H ×2 at 0.5229 0.7753 0.8688; neighbours 1 O at 1.04 Å
H ×2 at 0.4307 0.5424 0.1624; neighbours 1 O at 0.98 Å
H ×2 at 0.3636 0.0698 0.8794; neighbours 1 O at 0.96 Å
H ×2 at 0.7117 0.4510 0.0247; neighbours 1 O at 0.97 Å
H ×2 at 0.5814 0.4433 0.6432; neighbours 1 O at 0.99 Å
H ×2 at 0.4809 0.3127 0.0253; neighbours 1 O at 1.01 Å
H ×2 at 0.9119 0.0264 0.6789
H ×2 at 0.1555 0.5666 0.5799; neighbours 1 O at 0.97 Å
H ×2 at 0.4359 0.9179 0.8067; neighbours 1 O at 0.98 Å
H ×2 at 0.0050 0.5978 0.8186; neighbours 1 O at 0.99 Å
H ×2 at 0.3371 0.7698 0.6991; neighbours 1 O at 0.99 Å
H ×2 at 0.3923 0.3333 0.1259; neighbours 1 O at 1.00 Å
Br ×2 at 0.8976 0.6851 0.2951; neighbours 2 O at 1.68–1.79 Å
Br ×2 at 0.3826 0.8605 0.3606; neighbours 2 O at 1.69–1.79 Å
Br ×2 at 0.9456 0.0736 0.0241; neighbours 1 Br at 2.31 Å
O ×2 at 0.6006 0.1797 0.2052; neighbours 2 H at 0.98 Å
O ×2 at 0.3883 0.6309 0.0433; neighbours 1 H at 0.97 Å, 1 Al at 1.79 Å
O ×2 at 0.0861 0.8779 0.6085; neighbours 1 O at 1.21 Å
O ×2 at 0.9221 0.5053 0.7534; neighbours 1 H at 0.99 Å
O ×2 at 0.2426 0.7627 0.1897; neighbours 1 Al at 1.79 Å, 1 Br at 1.79 Å
O ×2 at 0.3098 0.2889 0.3916; neighbours 2 O at 1.41–1.42 Å
O ×2 at 0.8964 0.6654 0.1338; neighbours 1 H at 1.00 Å, 1 Br at 1.79 Å
O ×2 at 0.7788 0.5255 0.2942; neighbours 1 Br at 1.68 Å
O ×2 at 0.4423 0.4835 0.2178; neighbours 2 H at 0.98 Å
O ×2 at 0.1641 0.9656 0.5680; neighbours 1 O at 1.21 Å
O ×2 at 0.3730 0.2337 0.3093; neighbours 1 H at 0.98 Å, 1 O at 1.42 Å
O ×2 at 0.4221 0.0224 0.3684; neighbours 1 Br at 1.69 Å
O ×2 at 0.4058 0.2636 0.0700; neighbours 3 H at 1.00–1.04 Å
O ×2 at 0.4608 0.0809 0.8571; neighbours 1 H at 0.96 Å, 1 Al at 1.73 Å
O ×2 at 0.8216 0.2471 0.0730; neighbours 1 H at 0.97 Å, 1 Al at 1.74 Å
O ×2 at 0.3869 0.2768 0.5174; neighbours 2 O at 1.41–1.43 Å
O ×2 at 0.5732 0.3708 0.5765; neighbours 1 H at 0.99 Å, 1 O at 1.43 Å
O ×2 at 0.1904 0.6447 0.5479; neighbours 2 H at 0.97 Å
Volume 468.4 Å³ per formula unit, formation energy -654 kcal/mol

---

### Na2HgAlBr6
Space group Fm-3m (No. 225), 40 atoms in the conventional cell
Cell: a = 10.725 Å
Na ×8 at 0.2500 0.2500 0.2500
Al ×4 at 0.0000 0.0000 0.5000; neighbours 6 Br at 2.49 Å
Hg ×4 at 0.0000 0.0000 0.0000; neighbours 6 Br at 2.87 Å
Br ×24 at 0.2324 0.0000 0.5000; neighbours 1 Al at 2.49 Å, 1 Hg at 2.87 Å
Volume 308.4 Å³ per formula unit, formation energy -248 kcal/mol
Same arrangement of atoms: Na2CrAuF6